Ti–Te compounds (calculated, machine-learned potential, ±3 kJ/mol per atom of the compound)

Ti5Te4: Te per Ti 0.80; formation energy per Ti -140 kJ/mol; formation energy per Te -175 kJ/mol. Ti3Te4: Te per Ti 1.33; formation energy per Ti -196 kJ/mol; formation energy per Te -147 kJ/mol. Ti2Te3: Te per Ti 1.50; formation energy per Ti -208 kJ/mol; formation energy per Te -138 kJ/mol. Ti5Te8: Te per Ti 1.60; formation energy per Ti -214 kJ/mol; formation energy per Te -134 kJ/mol. TiTe2: Te per Ti 2.00; formation energy per Ti -232 kJ/mol; formation energy per Te -116 kJ/mol.

3 Ti5Te4 + 8 Te → 5 Ti3Te4: -845 ± 130 kJ/mol, or -106 per Te
2 Ti3Te4 + Te -> 3 Ti2Te3: -70 ± 60 kJ/mol, or -70 per Te
5 Ti2Te3 + Te → 2 Ti5Te8: -61 ± 100 kJ/mol, or -61 per Te
Ti5Te8 + 2 Te → 5 TiTe2: -91 ± 60 kJ/mol, or -46 per Te